Relaxed crystal structures (calculated, machine-learned potential, ±1.2 kcal/mol per atom)

### CaHBO3
Space group P2_1 (No. 4), 12 atoms in the conventional cell
Cell: a = 3.539 Å, b = 5.409 Å, c = 6.677 Å, β = 93.60 °
Ca ×2 at 0.2535 0.7371 0.1456
B ×2 at 0.7313 0.2427 0.2753
H ×2 at 0.5456 0.4265 0.4995
O ×2 at 0.6242 0.2570 0.4767
O ×2 at 0.7677 0.0177 0.1918
O ×2 at 0.2356 0.9560 0.8290
Volume 63.8 Å³ per formula unit, formation energy -370 kcal/mol

### CaLa2TiO6
Space group R-3 (No. 148), 30 atoms in the conventional cell
Cell: a = 5.831 Å, c = 13.667 Å
Ca ×3 at 0.0000 0.0000 0.5000
La ×6 at 0.0000 0.0000 0.2407
Ti ×3 at 0.6667 0.3333 0.3333
O ×18 at 0.0891 0.7191 0.5838
Volume 134.1 Å³ per formula unit, formation energy -824 kcal/mol

### BeCrO4
Space group C2/m (No. 12), 48 atoms in the conventional cell
Cell: a = 10.715 Å, b = 9.208 Å, c = 5.665 Å, β = 106.31 °
Be ×4 at 0.1136 0.0000 0.7916
Be ×4 at 0.5000 0.2569 0.5000
Cr ×4 at 0.2811 0.0000 0.3837
Cr ×4 at 0.5000 0.2617 0.0000
O ×4 at 0.1932 0.0000 0.5799
O ×4 at 0.1872 0.0000 0.0921
O ×8 at 0.3780 0.1601 0.9054
O ×8 at 0.3733 0.8549 0.4338
O ×8 at 0.5209 0.6446 0.7414
Volume 67.1 Å³ per formula unit, formation energy -278 kcal/mol

### DyY3
Space group P6_3/mmc (No. 194), 8 atoms in the conventional cell
Cell: a = 7.251 Å, c = 5.686 Å
Dy ×2 at 0.6667 0.3333 0.2500
Y ×6 at 0.3341 0.1670 0.7500
Volume 129.5 Å³ per formula unit, formation energy 2 kcal/mol

### MgV4O8
Space group P-1 (No. 2), 13 atoms in the conventional cell
Cell: a = 4.785 Å, b = 5.543 Å, c = 5.557 Å, α = 61.80 °, β = 88.17 °, γ = 90.00 °
Mg ×1 at 0.0000 0.0000 0.0000
V ×1 at 0.0000 0.0000 0.5000
V ×1 at 0.0000 0.5000 0.0000
V ×1 at 0.5000 0.0000 0.0000
V ×1 at 0.5000 0.5000 0.5000
O ×2 at 0.7722 0.8312 0.8452
O ×2 at 0.2755 0.1525 0.6713
O ×2 at 0.2735 0.6840 0.1473
O ×2 at 0.7968 0.3523 0.3297
Volume 129.8 Å³ per formula unit, formation energy -732 kcal/mol

### CaSnS3
Space group Cmcm (No. 63), 20 atoms in the conventional cell
Cell: a = 3.712 Å, b = 12.265 Å, c = 9.260 Å
Ca ×4 at 0.0000 0.2463 0.2500
Sn ×4 at 0.5000 0.0000 0.0000
S ×4 at 0.5000 0.0789 0.2500
S ×8 at 0.5000 0.3596 0.0485
Volume 105.4 Å³ per formula unit, formation energy -141 kcal/mol

### Dy4NiSn8
Space group Pmm2 (No. 25), 13 atoms in the conventional cell
Cell: a = 4.320 Å, b = 4.356 Å, c = 16.613 Å
Dy ×1 at 0.0000 0.0000 0.0945
Dy ×1 at 0.0000 0.5000 0.6036
Dy ×1 at 0.5000 0.5000 0.3921
Dy ×1 at 0.5000 0.0000 0.8963
Ni ×1 at 0.0000 0.0000 0.3098
Sn ×1 at 0.0000 0.0000 0.4565
Sn ×1 at 0.0000 0.5000 0.9311
Sn ×1 at 0.5000 0.5000 0.0520
Sn ×1 at 0.5000 0.0000 0.5720
Sn ×1 at 0.0000 0.5000 0.2338
Sn ×1 at 0.0000 0.0000 0.7486
Sn ×1 at 0.5000 0.0000 0.2334
Sn ×1 at 0.5000 0.5000 0.7522
Volume 312.6 Å³ per formula unit, formation energy -208 kcal/mol

### BaU2S5
Space group P2_1/c (No. 14), 32 atoms in the conventional cell
Cell: a = 8.425 Å, b = 7.492 Å, c = 11.776 Å, β = 90.52 °
Ba ×4 at 0.0090 0.5544 0.8319
U ×4 at 0.5021 0.5220 0.8205
U ×4 at 0.7457 0.5681 0.5084
S ×4 at 0.5411 0.1616 0.8997
S ×4 at 0.7078 0.9503 0.5019
S ×4 at 0.7159 0.3373 0.6881
S ×4 at 0.7248 0.8111 0.7847
S ×4 at 0.0366 0.6774 0.5729
Volume 185.8 Å³ per formula unit, formation energy -379 kcal/mol

CsNaMg6O7
Space group P1 (No. 1), 15 atoms in the conventional cell
Cell: a = 4.073 Å, b = 4.118 Å, c = 12.086 Å, α = 98.84 °, β = 93.73 °, γ = 90.02 °
Cs ×1 at 0.3967 0.2539 0.9204
Na ×1 at 0.8834 0.8380 0.0977
Mg ×1 at 0.0210 0.0055 0.4685
Mg ×1 at 0.5212 0.5043 0.4663
Mg ×1 at 0.4870 0.9305 0.3028
Mg ×1 at 0.5578 0.0857 0.6474
Mg ×1 at 0.9853 0.4077 0.2520
Mg ×1 at 0.0554 0.5876 0.6497
O ×1 at 0.9850 0.9240 0.2881
O ×1 at 0.0593 0.0926 0.6614
O ×1 at 0.5588 0.5953 0.6678
O ×1 at 0.4897 0.4266 0.2942
O ×1 at 0.5223 0.0083 0.4751
O ×1 at 0.9533 0.3287 0.0768
O ×1 at 0.0241 0.5114 0.4817
Volume 199.9 Å³ per formula unit, formation energy -903 kcal/mol

Ag2MgCo6H4P6O24
Space group P1 (No. 1), 43 atoms in the conventional cell
Cell: a = 6.309 Å, b = 8.926 Å, c = 8.962 Å, α = 84.03 °, β = 77.20 °, γ = 74.14 °
Mg ×1 at 0.8552 0.0154 0.3456
Co ×1 at 0.7532 0.2417 0.7722
Co ×1 at 0.3246 0.9255 0.6030
Co ×1 at 0.8931 0.5419 0.8634
Co ×1 at 0.5032 0.2769 0.5119
Co ×1 at 0.1210 0.4318 0.1323
Co ×1 at 0.3542 0.6572 0.2149
Ag ×1 at 0.6497 0.5386 0.4383
Ag ×1 at 0.2181 0.5524 0.5064
P ×1 at 0.8153 0.7729 0.1424
P ×1 at 0.2450 0.1846 0.8345
P ×1 at 0.6556 0.3240 0.1386
P ×1 at 0.8573 0.8540 0.6185
P ×1 at 0.3878 0.6067 0.8406
P ×1 at 0.0726 0.2151 0.4200
H ×1 at 0.7417 0.0892 0.0597
H ×1 at 0.8197 0.8755 0.8599
H ×1 at 0.3364 0.8311 0.9328
H ×1 at 0.1987 0.1386 0.0944
O ×1 at 0.6639 0.9251 0.5314
O ×1 at 0.8157 0.9501 0.7648
O ×1 at 0.3773 0.7223 0.9721
O ×1 at 0.1060 0.1132 0.2852
O ×1 at 0.6547 0.2264 0.2871
O ×1 at 0.8800 0.6830 0.6637
O ×1 at 0.3525 0.7133 0.7027
O ×1 at 0.0447 0.3854 0.3634
O ×1 at 0.8297 0.4172 0.0918
O ×1 at 0.7024 0.1992 0.0123
O ×1 at 0.2534 0.0160 0.8171
O ×1 at 0.2518 0.2059 0.0073
O ×1 at 0.8281 0.9397 0.1566
O ×1 at 0.8247 0.7463 0.9755
O ×1 at 0.4530 0.2319 0.7409
O ×1 at 0.0342 0.2982 0.7931
O ×1 at 0.5933 0.7476 0.2407
O ×1 at 0.2062 0.5204 0.8992
O ×1 at 0.0665 0.8831 0.5065
O ×1 at 0.4292 0.4397 0.1376
O ×1 at 0.8517 0.2017 0.5364
O ×1 at 0.6180 0.4889 0.8227
O ×1 at 0.2718 0.1546 0.5026
O ×1 at 0.0185 0.6632 0.2036
Volume 472.9 Å³ per formula unit, formation energy -1856 kcal/mol

Mn2NiSn
Space group F-43m (No. 216), 16 atoms in the conventional cell
Cell: a = 6.147 Å
Mn ×4 at 0.5000 0.5000 0.0000
Mn ×4 at 0.2500 0.7500 0.7500
Ni ×4 at 0.2500 0.7500 0.2500
Sn ×4 at 0.5000 0.5000 0.5000
Volume 58.1 Å³ per formula unit, formation energy -9 kcal/mol
Same arrangement of atoms: Mn2RhGa, Ti2ZnAl, Mn2CoIn, Li2AuSb

Li3VCPO7
Space group P2_1/c (No. 14), 52 atoms in the conventional cell
Cell: a = 8.474 Å, b = 6.380 Å, c = 9.463 Å, β = 92.31 °
Li ×4 at 0.3895 0.7419 0.3796
Li ×4 at 0.2103 0.9782 0.1253
Li ×4 at 0.1267 0.2581 0.3875
V ×4 at 0.2522 0.4794 0.1125
P ×4 at 0.0919 0.7414 0.3586
C ×4 at 0.4460 0.2401 0.3708
O ×4 at 0.4239 0.2144 0.5035
O ×4 at 0.4100 0.7326 0.1720
O ×4 at 0.3326 0.2718 0.2826
O ×4 at 0.1833 0.9416 0.4018
O ×4 at 0.1876 0.5624 0.4246
O ×4 at 0.0796 0.2435 0.0962
O ×4 at 0.0919 0.7216 0.1956
Volume 127.8 Å³ per formula unit, formation energy -691 kcal/mol

Rb2ZrI6O18
Space group R-3 (No. 148), 81 atoms in the conventional cell
Cell: a = 11.506 Å, c = 11.457 Å
Rb ×6 at 0.6667 0.3333 0.4990
Zr ×3 at 0.6667 0.3333 0.8333
I ×18 at 0.9868 0.6064 0.7196
O ×18 at 0.9097 0.2003 0.8094
O ×18 at 0.8506 0.7357 0.0474
O ×18 at 0.7802 0.2885 0.9453
Volume 437.9 Å³ per formula unit, formation energy -620 kcal/mol
Same arrangement of atoms: Cs2ZrI6O18

MgIn2
Space group C2/m (No. 12), 12 atoms in the conventional cell
Cell: a = 10.887 Å, b = 3.288 Å, c = 8.923 Å, β = 117.17 °
Mg ×4 at 0.3252 0.5000 0.4070
In ×4 at 0.8387 0.0000 0.9194
In ×4 at 0.5014 0.0000 0.2705
Volume 71.0 Å³ per formula unit, formation energy -4 kcal/mol